Crystal structures (computed, ±3 kJ/mol per atom)

CuCrHfS4
Space group P2 (No. 3), 14 atoms in the conventional cell
Cell: a = 5.974 Å, b = 7.124 Å, c = 6.050 Å, β = 96.96 °
Hf ×1 at 0.5000 0.2225 0.0000; neighbours 6 S at 2.48–2.58 Å
Hf ×1 at 0.5000 0.5023 0.5000; neighbours 6 S at 2.50–2.58 Å
Cr ×1 at 0.5000 0.7309 0.0000; neighbours 6 S at 2.42 Å
Cr ×1 at 0.5000 0.9889 0.5000; neighbours 6 S at 2.42–2.45 Å
Cu ×1 at 0.0000 0.0590 0.5000; neighbours 4 S at 2.36 Å
Cu ×1 at 0.0000 0.6000 0.5000; neighbours 4 S at 2.37–2.42 Å
S ×2 at 0.7311 0.9721 0.1994; neighbours 1 Cu at 2.36 Å, 2 Cr at 2.42–2.43 Å, 1 Hf at 2.48 Å
S ×2 at 0.7433 0.4911 0.1869; neighbours 1 Cu at 2.42 Å, 1 Cr at 2.43 Å, 2 Hf at 2.52–2.58 Å
S ×2 at 0.7425 0.2329 0.6866; neighbours 1 Cu at 2.37 Å, 1 Cr at 2.45 Å, 2 Hf at 2.52–2.58 Å
S ×2 at 0.7361 0.7521 0.7021; neighbours 1 Cu at 2.37 Å, 2 Cr at 2.42 Å, 1 Hf at 2.50 Å
Volume 127.8 Å³ per formula unit, formation energy -775 kJ/mol

CuCrHfS4
Space group P1 (No. 1), 28 atoms in the conventional cell
Cell: a = 3.552 Å, b = 11.565 Å, c = 12.764 Å, α = 88.89 °, β = 86.75 °, γ = 83.60 °
Hf ×1 at 0.1395 0.1090 0.0681; neighbours 6 S at 2.46–2.60 Å
Hf ×1 at 0.6915 0.8364 0.3253; neighbours 6 S at 2.47–3.02 Å
Hf ×1 at 0.3798 0.1543 0.6745; neighbours 6 S at 2.47–3.11 Å
Hf ×1 at 0.3132 0.6498 0.8175; neighbours 6 S at 2.48–2.89 Å
Cr ×1 at 0.7459 0.8845 0.9319; neighbours 6 S at 2.38–2.49 Å
Cr ×1 at 0.2632 0.6119 0.4478; neighbours 6 S at 2.36–2.53 Å
Cr ×1 at 0.8286 0.3949 0.5746; neighbours 6 S at 2.35–2.52 Å
Cr ×1 at 0.5577 0.3407 0.1617; neighbours 5 S at 2.36–2.40 Å
Cu ×1 at 0.1470 0.8813 0.5063; neighbours 4 S at 2.26–2.35 Å
Cu ×1 at 0.9429 0.1240 0.4845; neighbours 4 S at 2.32–2.40 Å
Cu ×1 at 0.8095 0.6136 0.0163; neighbours 4 S at 2.28–2.41 Å
Cu ×1 at 0.3442 0.4400 0.9738; neighbours 4 S at 2.35–2.37 Å
S ×1 at 0.1301 0.9888 0.3541; neighbours 2 Cu at 2.29–2.32 Å, 2 Hf at 2.52 Å
S ×1 at 0.9426 0.0080 0.6354; neighbours 2 Cu at 2.26–2.33 Å, 2 Hf at 2.50 Å
S ×1 at 0.8453 0.5006 0.8632; neighbours 3 Cu at 2.36 Å, 2 Hf at 2.50–2.56 Å
S ×1 at 0.0121 0.4759 0.1371; neighbours 2 Cu at 2.28–2.36 Å, 2 Cr at 2.37 Å
S ×1 at 0.6863 0.9577 0.1138; neighbours 1 Cr at 2.48 Å, 3 Hf at 2.54–3.02 Å
S ×1 at 0.2257 0.0179 0.8821; neighbours 2 Cr at 2.38–2.47 Å, 2 Hf at 2.60–3.11 Å
S ×1 at 0.2808 0.5268 0.6237; neighbours 3 Cr at 2.40–2.45 Å, 1 Hf at 2.89 Å
S ×1 at 0.8168 0.4839 0.4073; neighbours 3 Cr at 2.35–2.37 Å
S ×1 at 0.7752 0.7884 0.7617; neighbours 1 Cr at 2.45 Å, 2 Hf at 2.48 Å
S ×1 at 0.0818 0.2226 0.2299; neighbours 2 Cr at 2.38–2.40 Å, 1 Hf at 2.46 Å
S ×1 at 0.2565 0.6996 0.2679; neighbours 2 Hf at 2.48–2.50 Å, 1 Cr at 2.49 Å
S ×1 at 0.8214 0.2823 0.7426; neighbours 2 Hf at 2.47 Å, 1 Cr at 2.49 Å
S ×1 at 0.2757 0.7492 0.9916; neighbours 2 Cu at 2.35–2.41 Å, 2 Cr at 2.46–2.49 Å, 1 Hf at 2.51 Å
S ×1 at 0.6065 0.2466 0.9984; neighbours 1 Cu at 2.35 Å, 1 Cr at 2.36 Å, 2 Hf at 2.52 Å
S ×1 at 0.6887 0.7500 0.5040; neighbours 2 Cu at 2.31–2.35 Å, 2 Cr at 2.46–2.53 Å, 1 Hf at 2.47 Å
S ×1 at 0.3917 0.2611 0.5050; neighbours 2 Cu at 2.38 Å, 1 Hf at 2.47 Å, 2 Cr at 2.52 Å
Volume 130.0 Å³ per formula unit, formation energy -721 kJ/mol